# Relaxed crystal structure (calculated, machine-learned potential, ±0.03 eV per atom)

Pb8Si3GeO16
Space group P1 (No. 1), 28 atoms in the conventional cell
Cell: a = 7.071 Å, b = 7.154 Å, c = 11.143 Å, α = 87.40 °, β = 77.27 °, γ = 70.69 °
Si ×1 at 0.9210 0.3113 0.9352; neighbours 4 O at 1.61–1.65 Å
Si ×1 at 0.9702 0.9158 0.8346; neighbours 4 O at 1.61–1.66 Å
Si ×1 at 0.0295 0.0915 0.1612; neighbours 4 O at 1.61–1.65 Å
Ge ×1 at 0.0750 0.6883 0.0612; neighbours 4 O at 1.72–1.77 Å
Pb ×1 at 0.5147 0.2365 0.0914; neighbours 6 O at 2.19–3.07 Å
Pb ×1 at 0.4983 0.7541 0.9099; neighbours 5 O at 2.19–3.02 Å
Pb ×1 at 0.0348 0.4583 0.3433; neighbours 4 O at 2.18–2.55 Å
Pb ×1 at 0.9651 0.5397 0.6608; neighbours 4 O at 2.20–2.53 Å
Pb ×1 at 0.5736 0.6663 0.2198; neighbours 4 O at 2.24–2.61 Å
Pb ×1 at 0.4224 0.3320 0.7847; neighbours 4 O at 2.24–2.48 Å
Pb ×1 at 0.5701 0.2597 0.3972; neighbours 4 O at 2.15–2.92 Å
Pb ×1 at 0.4281 0.7382 0.6063; neighbours 4 O at 2.15–2.92 Å
O ×1 at 0.6793 0.5085 0.3838; neighbours 4 Pb at 2.15–2.92 Å
O ×1 at 0.3191 0.4887 0.6205; neighbours 4 Pb at 2.15–2.92 Å
O ×1 at 0.9396 0.5761 0.1711; neighbours 1 Ge at 1.72 Å, 2 Pb at 2.21–2.39 Å
O ×1 at 0.0457 0.4261 0.8388; neighbours 1 Si at 1.61 Å, 2 Pb at 2.23–2.46 Å
O ×1 at 0.9066 0.8264 0.9717; neighbours 1 Si at 1.66 Å, 1 Ge at 1.75 Å
O ×1 at 0.0708 0.1856 0.0238; neighbours 2 Si at 1.63–1.65 Å
O ×1 at 0.2160 0.8633 0.7948; neighbours 1 Si at 1.61 Å, 2 Pb at 2.31–2.50 Å
O ×1 at 0.7862 0.1312 0.2093; neighbours 1 Si at 1.62 Å, 2 Pb at 2.32–2.46 Å
O ×1 at 0.3105 0.5356 0.9774; neighbours 1 Ge at 1.74 Å, 3 Pb at 2.37–2.61 Å
O ×1 at 0.7028 0.4524 0.0162; neighbours 1 Si at 1.63 Å, 3 Pb at 2.37–2.61 Å
O ×1 at 0.4067 0.4354 0.2544; neighbours 4 Pb at 2.19–2.55 Å
O ×1 at 0.5958 0.5608 0.7453; neighbours 4 Pb at 2.19–2.53 Å
O ×1 at 0.8588 0.1567 0.8587; neighbours 2 Si at 1.65 Å, 1 Pb at 3.07 Å
O ×1 at 0.1540 0.8522 0.1367; neighbours 1 Si at 1.65 Å, 1 Ge at 1.77 Å, 1 Pb at 3.02 Å
O ×1 at 0.8665 0.8425 0.7395; neighbours 1 Si at 1.61 Å, 1 Pb at 2.20 Å
O ×1 at 0.1385 0.1665 0.2524; neighbours 1 Si at 1.61 Å, 2 Pb at 2.18–3.04 Å
Volume 518.6 Å³ per formula unit, formation energy −51.82 eV per formula unit

---

Na5Y2Nb2Si3P3O24
Space group P1 (No. 1), 117 atoms in the conventional cell
Cell: a = 8.944 Å, b = 8.950 Å, c = 22.976 Å, α = 89.28 °, β = 89.25 °, γ = 60.83 °
Na: neighbours 4 to 7 O at 2.20–3.01 Å
Y: neighbours 6 O at 2.08–2.32 Å
Nb: neighbours 6 O at 1.86–2.13 Å
Si: neighbours 4 O at 1.56–1.71 Å
P: neighbours 4 O at 1.49–1.60 Å
O: neighbours 0 to 1 P at 1.49–1.60 Å, 0 to 1 Y at 2.08–2.32 Å, 0 to 3 Na at 2.20–3.01 Å, 0 to 1 Si at 1.56–1.71 Å, 0 to 1 Nb at 1.86–2.13 Å
Volume 535.2 Å³ per formula unit, formation energy -113.03 eV per formula unit